Li2O with oxides of the lanthanides (calculated, from a machine-learned potential, ±6 kJ/mol)

element,reaction,reaction energy per formula unit formed (kJ/mol)
La,La2O3 + Li2O ⟶ 2 LiLaO2,6
Ce,Ce2O3 + Li2O ⟶ 2 LiCeO2,3
Pr,Pr2O3 + Li2O ⟶ 2 LiPrO2,3
Nd,Nd2O3 + Li2O ⟶ 2 LiNdO2,2
Sm,Sm2O3 + Li2O ⟶ 2 LiSmO2,2
Eu,Eu2O3 + Li2O ⟶ 2 LiEuO2,6
Gd,Gd2O3 + Li2O ⟶ 2 LiGdO2,3
Tb,Tb2O3 + Li2O ⟶ 2 LiTbO2,0
Dy,Dy2O3 + Li2O ⟶ 2 LiDyO2,-3
Ho,Ho2O3 + Li2O ⟶ 2 LiHoO2,0
Er,Er2O3 + Li2O ⟶ 2 LiErO2,-2
Tm,Tm2O3 + Li2O ⟶ 2 LiTmO2,-5
Yb,Yb2O3 + Li2O ⟶ 2 LiYbO2,-3
Lu,Lu2O3 + Li2O ⟶ 2 LiLuO2,-5


MnO2 with oxides of the 3d metals (±5 kcal/mol)

element,reaction,energy per formula unit of product (kcal/mol)
Co,2 CoO + 3 MnO2 -> Co2Mn3O8,-22
Cu,2 CuO + 3 MnO2 -> Cu2Mn3O8,-3
Zn,2 ZnO + 3 MnO2 -> Zn2Mn3O8,-9


Crystal structures (±0.03 eV/atom)

### Li9Co5Mn2O16
Space group Cm (No. 8), 64 atoms in the conventional cell
Cell: a = 18.679 Å, b = 5.619 Å, c = 4.949 Å, β = 100.95 °
Li ×4 at 0.5019 0.2294 0.5010; neighbours 6 O at 2.02–2.16 Å
Li ×2 at 0.8854 0.5000 0.2434; neighbours 6 O at 1.95–2.22 Å
Li ×2 at 0.8798 0.0000 0.2448; neighbours 6 O at 1.95–2.14 Å
Li ×2 at 0.6232 0.5000 0.7552; neighbours 6 O at 1.95–2.14 Å
Li ×2 at 0.6196 0.0000 0.7582; neighbours 6 O at 1.96–2.21 Å
Li ×4 at 0.7520 0.7576 0.0000; neighbours 6 O at 2.06–2.11 Å
Li ×2 at 0.5019 0.0000 0.9996; neighbours 6 O at 2.00–2.04 Å
Mn ×2 at 0.5020 0.5000 0.0012; neighbours 6 O at 1.90–1.91 Å
Mn ×2 at 0.7522 0.5000 0.4989; neighbours 6 O at 1.89–1.91 Å
Co ×4 at 0.8781 0.7488 0.7497; neighbours 6 O at 1.89–1.95 Å
Co ×4 at 0.6258 0.2477 0.2515; neighbours 6 O at 1.88–1.96 Å
Co ×2 at 0.7518 0.0000 0.5011; neighbours 6 O at 1.90–1.92 Å
O ×2 at 0.5664 0.5000 0.3507; neighbours 1 Mn at 1.91 Å, 2 Co at 1.92 Å, 3 Li at 2.08–2.16 Å
O ×4 at 0.9396 0.7633 0.1018; neighbours 1 Mn at 1.90 Å, 1 Co at 1.90 Å, 4 Li at 1.95–2.10 Å
O ×2 at 0.5715 0.0000 0.3699; neighbours 2 Co at 1.88 Å, 4 Li at 1.96–2.04 Å
O ×4 at 0.6934 0.7468 0.6041; neighbours 1 Mn at 1.90 Å, 2 Co at 1.92–1.95 Å, 3 Li at 2.06–2.21 Å
O ×2 at 0.8164 0.0000 0.8465; neighbours 3 Co at 1.90–1.94 Å, 3 Li at 2.06–2.10 Å
O ×2 at 0.8167 0.5000 0.8484; neighbours 1 Mn at 1.91 Å, 2 Co at 1.93 Å, 3 Li at 2.11 Å
O ×2 at 0.9327 0.5000 0.6313; neighbours 2 Co at 1.89 Å, 4 Li at 1.95–2.02 Å
O ×4 at 0.8106 0.2500 0.3971; neighbours 1 Mn at 1.90 Å, 2 Co at 1.91–1.95 Å, 3 Li at 2.06–2.22 Å
O ×2 at 0.9373 0.0000 0.6510; neighbours 2 Co at 1.91 Å, 1 Mn at 1.91 Å, 3 Li at 2.09–2.16 Å
O ×4 at 0.5643 0.2631 0.8996; neighbours 1 Co at 1.90 Å, 1 Mn at 1.90 Å, 4 Li at 1.95–2.10 Å
O ×2 at 0.6887 0.5000 0.1530; neighbours 1 Mn at 1.89 Å, 2 Co at 1.96 Å, 3 Li at 2.10 Å
O ×2 at 0.6862 0.0000 0.1541; neighbours 3 Co at 1.91 Å, 3 Li at 2.07–2.11 Å
Volume 255.0 Å³ per formula unit, formation energy -1.906 eV/atom

### Mn6O5F7
Space group Cm (No. 8), 36 atoms in the conventional cell
Cell: a = 9.138 Å, b = 6.724 Å, c = 7.194 Å, β = 112.74 °
Mn ×2 at 0.8064 0.5000 0.8350; neighbours 3 O at 1.79–1.82 Å, 3 F at 1.95–2.10 Å, 1 Mn at 2.74 Å
Mn ×2 at 0.1612 0.5000 0.6777; neighbours 4 O at 1.79–2.13 Å, 2 F at 2.01–2.10 Å
Mn ×2 at 0.8542 0.5000 0.3263; neighbours 2 O at 1.81–1.93 Å, 4 F at 1.97–2.11 Å
Mn ×2 at 0.1665 0.5000 0.1646; neighbours 2 O at 2.02–2.10 Å, 4 F at 2.15 Å
Mn ×2 at 0.5206 0.5000 0.5146; neighbours 2 O at 1.86 Å, 4 F at 1.95–2.13 Å, 1 Mn at 2.74 Å
Mn ×2 at 0.4923 0.5000 0.9934; neighbours 2 O at 2.07–2.16 Å, 4 F at 2.08–2.11 Å
O ×4 at 0.1657 0.8168 0.6778; neighbours 3 Mn at 1.82–2.13 Å
O ×2 at 0.2547 0.5000 0.9476; neighbours 3 Mn at 1.79–2.07 Å
O ×2 at 0.7399 0.5000 0.0380; neighbours 3 Mn at 1.79–2.16 Å
O ×2 at 0.0646 0.5000 0.3818; neighbours 3 Mn at 1.81–2.10 Å
F ×4 at 0.8619 0.8127 0.3463; neighbours 3 Mn at 1.95–2.16 Å
F ×2 at 0.6330 0.5000 0.3051; neighbours 3 Mn at 1.97–2.13 Å
F ×2 at 0.9192 0.5000 0.6298; neighbours 3 Mn at 2.03–2.10 Å
F ×2 at 0.3823 0.5000 0.6811; neighbours 3 Mn at 2.01–2.08 Å
F ×4 at 0.9752 0.6869 0.9785; neighbours 3 Mn at 1.95–2.15 Å
Volume 203.8 Å³ per formula unit, formation energy -2.393 eV/atom

### Sr3B6Ge2O16
Space group P-1 (No. 2), 27 atoms in the conventional cell
Cell: a = 4.980 Å, b = 7.294 Å, c = 8.435 Å, α = 76.50 °, β = 77.28 °, γ = 89.73 °
Sr ×2 at 0.9031 0.9062 0.7425; neighbours 9 O at 2.50–3.06 Å
Sr ×1 at 0.0000 0.5000 0.5000; neighbours 12 O at 2.49–3.37 Å
Ge ×2 at 0.2984 0.6860 0.0526; neighbours 4 O at 1.73–1.75 Å
B ×2 at 0.5397 0.1878 0.5398; neighbours 3 O at 1.34–1.40 Å
B ×2 at 0.5389 0.4100 0.2594; neighbours 4 O at 1.44–1.49 Å
B ×2 at 0.7291 0.7595 0.1954; neighbours 4 O at 1.46–1.49 Å
O ×2 at 0.3744 0.1082 0.6983; neighbours 2 B at 1.40–1.48 Å, 2 Sr at 2.68–3.06 Å
O ×2 at 0.8136 0.1792 0.5122; neighbours 1 B at 1.34 Å, 3 Sr at 2.49–2.55 Å
O ×2 at 0.4074 0.2711 0.4147; neighbours 2 B at 1.39–1.48 Å, 2 Sr at 2.70–2.75 Å
O ×2 at 0.2932 0.4641 0.1880; neighbours 1 B at 1.49 Å, 1 Ge at 1.75 Å, 2 Sr at 2.76–2.78 Å
O ×2 at 0.7362 0.3185 0.1464; neighbours 1 B at 1.48 Å, 1 Ge at 1.73 Å, 1 Sr at 2.61 Å
O ×2 at 0.6673 0.5665 0.2973; neighbours 2 B at 1.44–1.46 Å, 2 Sr at 2.60–3.37 Å
O ×2 at 0.0296 0.8086 0.1400; neighbours 1 B at 1.49 Å, 1 Ge at 1.73 Å, 2 Sr at 2.56–3.31 Å
O ×2 at 0.6123 0.7965 0.0450; neighbours 1 B at 1.48 Å, 1 Ge at 1.74 Å, 1 Sr at 2.58 Å
Volume 290.3 Å³ per formula unit, formation energy -2.839 eV/atom

### Na4Co2C4SO16
Space group Fddd (No. 70), 216 atoms in the conventional cell, origin choice 2
Cell: a = 13.327 Å, b = 13.349 Å, c = 13.400 Å
Na ×16 at 0.3750 0.6649 0.8750; neighbours 6 O at 2.28–2.43 Å
Na ×16 at 0.4150 0.6250 0.6250; neighbours 6 O at 2.28–2.42 Å
Co ×16 at 0.7500 0.2500 0.5000; neighbours 6 O at 1.91 Å
C ×32 at 0.7886 0.4606 0.4614; neighbours 3 O at 1.28–1.29 Å
S ×8 at 0.3750 0.8750 0.8750; neighbours 4 O at 1.48 Å
O ×32 at 0.2714 0.7227 0.6382; neighbours 1 C at 1.28 Å, 1 Co at 1.91 Å, 1 Na at 2.32 Å
O ×32 at 0.8601 0.5245 0.4764; neighbours 1 C at 1.29 Å, 1 Co at 1.92 Å, 2 Na at 2.32–2.42 Å
O ×32 at 0.2743 0.8898 0.5243; neighbours 1 C at 1.28 Å, 1 Co at 1.92 Å, 1 Na at 2.43 Å
O ×32 at 0.3105 0.9396 0.8127; neighbours 1 S at 1.48 Å, 2 Na at 2.28 Å
Volume 298.0 Å³ per formula unit, formation energy -1.629 eV/atom


Crystal structures (±3 kJ/mol per atom)

### MgCr2Fe3VP6O24
Space group P1 (No. 1), 37 atoms in the conventional cell
Cell: a = 8.533 Å, b = 8.551 Å, c = 8.623 Å, α = 117.02 °, β = 92.44 °, γ = 119.81 °
Mg ×1 at 0.8700 0.2335 0.1137; neighbours 6 O at 1.94–2.28 Å
V ×1 at 0.7570 0.5028 0.2491; neighbours 6 O at 1.92–1.95 Å, 1 Fe at 2.60 Å
Cr ×1 at 0.0111 0.9815 0.9873; neighbours 6 O at 2.07–2.45 Å
Cr ×1 at 0.5075 0.0077 0.5079; neighbours 6 O at 2.06–2.50 Å
Fe ×1 at 0.3544 0.2917 0.6503; neighbours 6 O at 1.88–2.28 Å
Fe ×1 at 0.1513 0.6806 0.8372; neighbours 6 O at 1.88–2.31 Å
Fe ×1 at 0.6271 0.7376 0.3720; neighbours 6 O at 1.93–2.25 Å, 1 V at 2.60 Å
P ×1 at 0.0667 0.7915 0.5428; neighbours 4 O at 1.50–1.57 Å
P ×1 at 0.4557 0.1905 0.2457; neighbours 4 O at 1.51–1.58 Å
P ×1 at 0.7599 0.5055 0.9489; neighbours 4 O at 1.50–1.57 Å
P ×1 at 0.2479 0.4675 0.0250; neighbours 4 O at 1.52–1.54 Å
P ×1 at 0.5454 0.7788 0.7462; neighbours 4 O at 1.52–1.55 Å
P ×1 at 0.9559 0.2030 0.4594; neighbours 4 O at 1.51–1.56 Å
O ×1 at 0.5209 0.4223 0.3018; neighbours 1 P at 1.58 Å, 1 V at 1.93 Å, 1 Fe at 2.12 Å
O ×1 at 0.7083 0.6159 0.1203; neighbours 1 P at 1.57 Å, 1 V at 1.92 Å, 1 Fe at 2.25 Å
O ×1 at 0.8856 0.7825 0.4777; neighbours 1 P at 1.57 Å, 1 V at 1.93 Å, 1 Fe at 2.12 Å
O ×1 at 0.0796 0.8114 0.7255; neighbours 1 P at 1.50 Å, 1 Fe at 2.04 Å, 1 Cr at 2.35 Å
O ×1 at 0.9964 0.5681 0.3687; neighbours 1 P at 1.56 Å, 1 V at 1.93 Å, 1 Mg at 2.28 Å
O ×1 at 0.2542 0.9663 0.5525; neighbours 1 P at 1.52 Å, 1 Cr at 2.09 Å, 1 Fe at 2.15 Å
O ×1 at 0.2682 0.0229 0.0841; neighbours 1 P at 1.51 Å, 1 Cr at 2.11 Å, 1 Fe at 2.31 Å
O ×1 at 0.4530 0.1662 0.4085; neighbours 1 P at 1.51 Å, 1 Cr at 2.11 Å, 1 Fe at 2.28 Å
O ×1 at 0.1480 0.5423 0.9572; neighbours 1 P at 1.52 Å, 1 Fe at 1.88 Å
O ×1 at 0.5974 0.3333 0.7661; neighbours 1 P at 1.50 Å, 1 Fe at 2.05 Å, 1 Cr at 2.32 Å
O ×1 at 0.1011 0.2809 0.0419; neighbours 1 P at 1.54 Å, 1 Mg at 1.99 Å, 1 Cr at 2.07 Å
O ×1 at 0.4091 0.8127 0.8416; neighbours 1 P at 1.52 Å, 1 Fe at 1.90 Å
O ×1 at 0.6343 0.2111 0.1913; neighbours 1 P at 1.56 Å, 1 V at 1.95 Å, 1 Mg at 2.09 Å
O ×1 at 0.9250 0.6806 0.9367; neighbours 1 P at 1.52 Å, 1 Cr at 2.10 Å, 1 Fe at 2.15 Å
O ×1 at 0.3981 0.6605 0.2174; neighbours 1 P at 1.53 Å, 1 Fe at 1.93 Å, 1 Cr at 2.50 Å
O ×1 at 0.8137 0.3956 0.0226; neighbours 1 P at 1.56 Å, 1 V at 1.95 Å, 1 Mg at 2.10 Å
O ×1 at 0.5450 0.8325 0.5967; neighbours 1 P at 1.55 Å, 1 Fe at 2.04 Å, 1 Cr at 2.10 Å
O ×1 at 0.7495 0.9323 0.8909; neighbours 1 P at 1.54 Å, 1 Mg at 2.02 Å, 1 Cr at 2.11 Å
O ×1 at 0.7543 0.0463 0.4569; neighbours 1 P at 1.56 Å, 1 Fe at 2.00 Å, 1 Cr at 2.06 Å
O ×1 at 0.0116 0.4294 0.5943; neighbours 1 P at 1.52 Å, 1 Fe at 1.89 Å
O ×1 at 0.9430 0.1525 0.2650; neighbours 1 P at 1.51 Å, 1 Mg at 1.94 Å, 1 Cr at 2.45 Å
O ×1 at 0.0989 0.1690 0.5236; neighbours 1 P at 1.52 Å, 1 Fe at 1.88 Å
O ×1 at 0.3391 0.3854 0.8911; neighbours 1 P at 1.52 Å, 1 Fe at 1.89 Å
O ×1 at 0.4856 0.5487 0.6524; neighbours 1 P at 1.52 Å, 1 Fe at 1.90 Å
Volume 456.1 Å³ per formula unit, formation energy -8284 kJ/mol

### Li4Mn3O8
Space group R-3m (No. 166), 45 atoms in the conventional cell
Cell: a = 5.625 Å, c = 14.946 Å
Li ×3 at 0.0000 0.0000 0.0000; neighbours 6 O at 2.12 Å
Li ×6 at 0.6667 0.3333 0.9746; neighbours 4 O at 1.87–2.01 Å
Li ×3 at 0.6667 0.3333 0.8333; neighbours 6 O at 2.00 Å
Mn ×9 at 0.1667 0.8333 0.8333; neighbours 6 O at 1.90 Å, 4 Mn at 2.81 Å
O ×6 at 0.0000 0.0000 0.7664; neighbours 1 Li at 1.87 Å, 3 Mn at 1.91 Å
O ×18 at 0.4919 0.5081 0.7636; neighbours 2 Mn at 1.90 Å, 3 Li at 2.00–2.12 Å
Volume 136.5 Å³ per formula unit, formation energy -3039 kJ/mol


Average voltages against K, lowest structures at 0 K (±0.12 V)

| composition without K | step | K per unit of it | voltage against K metal (V) |
| --- | --- | --- | --- |
| CsCoO2 | CsCoO2 to CsK2CoO2 | 0 to 2 | 0.93 |
| CuO | CuO to KCuO | 0 to 1 | 1.90 |


Sb2O3 with oxides of group 5 (±0.1 eV)

element  reaction                  reaction energy per formula unit formed (eV)
V        V2O5 + Sb2O3 = 2 VSbO4    -0.79
Nb       Nb2O5 + Sb2O3 = 2 NbSbO4  -0.20
Ta       Ta2O5 + Sb2O3 = 2 TaSbO4  -0.21


Crystal structures (±0.03 eV per atom)

### LiBiB2O6
Space group R-3 (No. 148), 30 atoms in the conventional cell
Cell: a = 4.758 Å, c = 15.113 Å
Li ×3; neighbours 6 O at 2.15 Å
Bi ×3; neighbours 6 O at 2.08 Å
B ×6; neighbours 3 O at 1.38 Å
O ×18; neighbours 1 B at 1.38 Å, 1 Bi at 2.08 Å, 1 Li at 2.15 Å
Volume 98.8 Å³ per formula unit, formation energy -19.98 eV per formula unit
Same arrangement of atoms: MgMnC2O6, LuScB2O6, TmScB2O6, HoScB2O6

---

### VO2F
Space group Cc (No. 9), 48 atoms in the conventional cell
Cell: a = 9.383 Å, b = 5.045 Å, c = 12.452 Å, β = 90.70 °
V ×4; neighbours 4 O at 1.62–2.28 Å, 2 F at 1.95–2.06 Å
V ×4; neighbours 4 O at 1.61–2.21 Å, 2 F at 1.87–1.94 Å
V ×4; neighbours 4 O at 1.61–2.27 Å, 2 F at 1.92 Å
O ×4; neighbours 2 V at 1.65–2.08 Å
O ×4; neighbours 2 V at 1.63–2.11 Å
O ×4; neighbours 2 V at 1.67–1.93 Å
O ×4; neighbours 2 V at 1.62–2.21 Å
O ×4; neighbours 2 V at 1.61–2.28 Å
O ×4; neighbours 2 V at 1.61–2.27 Å
F ×4; neighbours 2 V at 1.92–1.94 Å
F ×4; neighbours 2 V at 1.87–2.06 Å
F ×4; neighbours 2 V at 1.92–1.95 Å
Volume 49.1 Å³ per formula unit, formation energy -9.87 eV per formula unit


SO3 with oxides of the 3d metals (±40 kJ/mol)

element: Sc, Cr, Fe
reaction: Sc2O3 + 3 SO3 = Sc2S3O12, Cr2O3 + 3 SO3 = Cr2S3O12, Fe2O3 + 3 SO3 = Fe2S3O12
reaction energy per formula unit formed (kJ/mol): −556, −392, −399
change in volume (%): 16.2, 2.7, −0.1